# Polymorphs of Mg6MnNbO8 (calculated, machine-learned potential, ±2 kcal/mol)

1) Amm2, 156.5 Å³ per formula unit, energy above the lowest 0.0 kcal/mol; a = 8.581 Å, b = 6.083 Å, c = 5.994 Å
   Mg: 6 O at 2.05–2.21 Å
   Mn: 6 O at 2.10–2.23 Å, 1 Nb at 2.65 Å
   Nb: 6 O at 2.13–2.24 Å, 1 Mn at 2.65 Å
   O: 2 to 6 Mg at 2.05–2.21 Å, 0 to 2 Mn at 2.10–2.23 Å, 0 to 2 Nb at 2.13–2.24 Å
2) P4/mmm, 159.3 Å³ per formula unit, energy above the lowest 13.0 kcal/mol; a = 4.303 Å, c = 8.605 Å
   Mg: 6 O at 2.12–2.18 Å
   Mn: 6 O at 2.10–2.15 Å
   Nb: 6 O at 2.15–2.20 Å
   O: 0 to 2 Mn at 2.10–2.15 Å, 4 to 6 Mg at 2.12–2.18 Å, 0 to 2 Nb at 2.15–2.20 Å


# Polymorphs of Mg6MnSb (±7 meV/atom)

a) Amm2, 172.7 Å³ per formula unit, energy above the lowest 4 meV/atom
   Mg: 2 Mn at 3.10–3.14 Å, 8 Mg at 3.10–3.14 Å, 2 Sb at 3.11 Å
   Mg: 8 Mg at 3.01–3.23 Å, 2 Mn at 3.11 Å, 2 Sb at 3.16 Å
   Mg: 10 Mg at 3.07–3.17 Å, 2 Mn at 3.11 Å
   Mg: 10 Mg at 3.06–3.18 Å, 2 Sb at 3.15 Å
   Mn: 10 Mg at 3.10–3.14 Å, 2 Sb at 3.12 Å
   Sb: 10 Mg at 3.11–3.16 Å, 2 Mn at 3.12 Å

b) Amm2, 172.1 Å³ per formula unit, energy above the lowest 0 meV/atom
   Mg: 2 Mn at 3.05–3.18 Å, 8 Mg at 3.06–3.21 Å, 2 Sb at 3.16 Å
   Mg: 10 Mg at 3.11–3.12 Å, 2 Mn at 3.14 Å
   Mg: 2 Sb at 3.05–3.18 Å, 8 Mg at 3.09–3.18 Å, 2 Mn at 3.10 Å
   Mg: 10 Mg at 3.09–3.14 Å, 2 Sb at 3.14 Å
   Mn: 10 Mg at 3.05–3.18 Å, 2 Sb at 3.11 Å
   Sb: 10 Mg at 3.05–3.18 Å, 2 Mn at 3.11 Å


# Polymorphs of Mg6MnSn (±5 kJ/mol)

1) Amm2, 170.9 Å³ per formula unit, relative energy 0.1 kJ/mol; a = 5.032 Å, b = 6.284 Å, c = 10.807 Å
   Mg (0.500, 0.246, 0.082): 8 Mg at 3.09–3.20 Å, 2 Mn at 3.09–3.16 Å, 2 Sn at 3.13 Å
   Mg (0.500, 0.500, 0.834): 10 Mg at 3.09–3.13 Å, 2 Mn at 3.14 Å
   Mg (0.000, 0.246, 0.915): 2 Sn at 3.06–3.19 Å, 2 Mn at 3.08 Å, 8 Mg at 3.09–3.19 Å
   Mg (0.000, 0.500, 0.668): 10 Mg at 3.09–3.15 Å, 2 Sn at 3.14 Å
   Mn (0.500, 0.500, 0.334): 2 Sn at 3.08 Å, 10 Mg at 3.08–3.16 Å
   Sn (0.000, 0.500, 0.170): 10 Mg at 3.06–3.19 Å, 2 Mn at 3.08 Å
2) Amm2, 171.3 Å³ per formula unit, relative energy 0.0 kJ/mol; a = 5.069 Å, b = 6.226 Å, c = 10.854 Å
   Mg (0.000, 0.249, 0.417): 8 Mg at 3.10–3.13 Å, 2 Mn at 3.11–3.15 Å, 2 Sn at 3.12 Å
   Mg (0.500, 0.757, 0.083): 8 Mg at 3.02–3.21 Å, 2 Mn at 3.09 Å, 2 Sn at 3.14 Å
   Mg (0.500, 0.000, 0.330): 10 Mg at 3.07–3.18 Å, 2 Mn at 3.08 Å
   Mg (0.500, 0.500, 0.335): 10 Mg at 3.09–3.17 Å, 2 Sn at 3.12 Å
   Mn (0.000, 0.000, 0.168): 10 Mg at 3.08–3.15 Å, 2 Sn at 3.11 Å
   Sn (0.000, 0.500, 0.168): 2 Mn at 3.11 Å, 10 Mg at 3.12–3.14 Å


# Polymorphs of Mg6MnZn (±1.2 kcal/mol)

A) Amm2, 162.5 Å³ per formula unit, energy above the lowest 0.5 kcal/mol; a = 4.916 Å, b = 6.181 Å, c = 10.694 Å
   Mg (0.000, 0.749, 0.083): 8 Mg at 3.05–3.10 Å, 2 Mn at 3.08–3.10 Å, 2 Zn at 3.08–3.10 Å
   Mg (0.500, 0.751, 0.914): 8 Mg at 3.02–3.15 Å, 2 Zn at 3.03 Å, 2 Mn at 3.03 Å
   Mg (0.500, 0.500, 0.170): 2 Mn at 3.01 Å, 10 Mg at 3.02–3.15 Å
   Mg (0.500, 0.500, 0.670): 2 Zn at 3.01 Å, 10 Mg at 3.03–3.15 Å
   Mn (0.000, 0.500, 0.332): 10 Mg at 3.01–3.10 Å, 2 Zn at 3.09 Å
   Zn (0.000, 0.500, 0.834): 10 Mg at 3.01–3.10 Å, 2 Mn at 3.09 Å
B) Amm2, 162.6 Å³ per formula unit, energy above the lowest 0.0 kcal/mol; a = 4.915 Å, b = 6.184 Å, c = 10.697 Å
   Mg (0.000, 0.257, 0.086): 2 Mn at 3.01–3.17 Å, 8 Mg at 3.01–3.17 Å, 2 Zn at 3.03 Å
   Mg (0.000, 0.500, 0.834): 10 Mg at 3.04–3.09 Å, 2 Mn at 3.09 Å
   Mg (0.500, 0.244, 0.913): 2 Zn at 2.97–3.21 Å, 2 Mn at 3.02 Å, 8 Mg at 3.02–3.16 Å
   Mg (0.500, 0.500, 0.666): 10 Mg at 3.04–3.11 Å, 2 Zn at 3.09 Å
   Mn (0.000, 0.500, 0.329): 2 Zn at 2.97 Å, 10 Mg at 3.01–3.17 Å
   Zn (0.500, 0.500, 0.174): 10 Mg at 2.97–3.21 Å, 2 Mn at 2.97 Å